Polymorphs of Dy11Y5O24 (calculated, from a machine-learned potential, ±6 kcal/mol)

a) P1, 595.0 Å³ per formula unit, energy above the lowest 0.0 kcal/mol; a = 9.177 Å, b = 9.177 Å, c = 9.177 Å, α = 109.5 °, β = 109.5 °, γ = 109.5 °
   Dy: 6 O at 2.24–2.33 Å
   Y: 6 O at 2.24–2.33 Å
   O: 0 to 3 Y at 2.24–2.33 Å, 1 to 4 Dy at 2.24–2.33 Å
b) P1, 548.2 Å³ per formula unit, energy above the lowest 41.6 kcal/mol; a = 8.680 Å, b = 8.946 Å, c = 8.946 Å, α = 79.2 °, β = 62.8 °, γ = 62.6 °
   Dy: 7 O at 2.22–3.15 Å
   Y: 7 O at 2.22–3.19 Å
   O: 1 to 5 Dy at 2.22–3.15 Å, 0 to 3 Y at 2.22–3.19 Å